# Ternary oxides from TeO3 and oxides of group 13 (calculated, ±0.3 eV)

element	reaction	energy per formula unit of product (eV)
Ga	Ga2O3 + TeO3 ⟶ Ga2TeO6	-1.00
In	In2O3 + TeO3 ⟶ In2TeO6	-1.39
Tl	Tl2O3 + TeO3 ⟶ Tl2TeO6	-0.98

---

# Ternary oxides from TeO3 and oxides of the 3d metals

Sc: reaction Sc2O3 + TeO3 ⟶ Sc2TeO6; energy per formula unit of product −1.44 eV. Cr: reaction Cr2O3 + TeO3 ⟶ Cr2TeO6; energy per formula unit of product −1.27 eV. Fe: reaction Fe2O3 + TeO3 ⟶ Fe2TeO6; energy per formula unit of product −0.95 eV.